## Crystal structures (calculated, ±0.7 kcal/mol per atom)

Dy3Si3O10F
Space group P2_1/c (No. 14), 68 atoms in the conventional cell
Cell: a = 7.331 Å, b = 11.142 Å, c = 11.934 Å, β = 120.39 °
Dy ×4 at 0.2547 0.4686 0.0177; neighbours 1 F at 2.24 Å, 6 O at 2.29–2.59 Å
Dy ×4 at 0.4077 0.2298 0.3114; neighbours 6 O at 2.22–2.45 Å, 1 F at 2.37 Å
Dy ×4 at 0.1953 0.0974 0.9955; neighbours 7 O at 2.25–2.92 Å, 1 F at 2.27 Å
Si ×4 at 0.7145 0.4615 0.7086; neighbours 4 O at 1.61–1.66 Å
Si ×4 at 0.1205 0.7544 0.8876; neighbours 4 O at 1.61–1.65 Å
Si ×4 at 0.7170 0.4142 0.2406; neighbours 4 O at 1.61–1.66 Å
O ×4 at 0.3466 0.0876 0.8705; neighbours 1 Si at 1.62 Å, 2 Dy at 2.27 Å
O ×4 at 0.8954 0.4780 0.8611; neighbours 1 Si at 1.63 Å, 2 Dy at 2.29–2.34 Å
O ×4 at 0.5071 0.1050 0.1929; neighbours 1 Si at 1.61 Å, 2 Dy at 2.31–2.35 Å
O ×4 at 0.8046 0.3902 0.6244; neighbours 2 Si at 1.64–1.66 Å, 1 Dy at 2.72 Å
O ×4 at 0.4899 0.3559 0.1961; neighbours 1 Si at 1.61 Å, 2 Dy at 2.25–2.32 Å
O ×4 at 0.1038 0.2721 0.6203; neighbours 1 Si at 1.61 Å, 2 Dy at 2.24–2.41 Å
O ×4 at 0.7145 0.1803 0.4850; neighbours 1 Si at 1.61 Å, 2 Dy at 2.22–2.37 Å
O ×4 at 0.8896 0.1762 0.7327; neighbours 2 Si at 1.65 Å, 1 Dy at 2.92 Å
O ×4 at 0.3483 0.0252 0.3618; neighbours 1 Si at 1.63 Å, 3 Dy at 2.29–2.59 Å
O ×4 at 0.8494 0.0498 0.8917; neighbours 1 Si at 1.61 Å, 2 Dy at 2.25 Å
F ×4 at 0.7541 0.7159 0.0604; neighbours 3 Dy at 2.24–2.37 Å
Volume 210.2 Å³ per formula unit, formation energy -1430 kcal/mol

---

Rb3DyF6
Space group I4/mmm (No. 139), 20 atoms in the conventional cell
Cell: a = 6.996 Å, c = 9.561 Å
Rb ×4 at 0.0000 0.5000 0.2500; neighbours 8 F at 2.74–3.50 Å
Rb ×2 at 0.5000 0.5000 0.0000; neighbours 2 F at 2.57 Å
Dy ×2 at 0.5000 0.5000 0.5000; neighbours 6 F at 2.16–2.21 Å
F ×8 at 0.3081 0.0000 0.0000; neighbours 1 Dy at 2.16 Å, 2 Rb at 2.74 Å
F ×4 at 0.5000 0.5000 0.7310; neighbours 1 Dy at 2.21 Å, 5 Rb at 2.57–3.50 Å
Volume 234.0 Å³ per formula unit, formation energy -791 kcal/mol
Same arrangement of atoms: Rb3HoF6, Rb3YF6, Rb3ErF6, Rb3TmF6

---

Rb3DyF6
Space group Fm-3m (No. 225), 40 atoms in the conventional cell
Cell: a = 9.541 Å
Rb ×8 at 0.7500 0.2500 0.2500; neighbours 12 F at 3.38 Å
Rb ×4 at 0.0000 0.0000 0.0000; neighbours 6 F at 2.61 Å
Dy ×4 at 0.5000 0.5000 0.5000; neighbours 6 F at 2.16 Å
F ×24 at 0.7268 0.5000 0.5000; neighbours 1 Dy at 2.16 Å, 5 Rb at 2.61–3.38 Å
Volume 217.1 Å³ per formula unit, formation energy -802 kcal/mol
Same arrangement of atoms: Rb3LuCl6, Rb3SbI6, K3MoI6, Rb3AuBr6

---

Dy2S2F
Space group I4/mmm (No. 139), 10 atoms in the conventional cell
Cell: a = 3.868 Å, c = 14.576 Å
Dy ×4 at 0.5000 0.5000 0.1490; neighbours 1 F at 2.17 Å, 5 S at 2.74–2.81 Å
S ×4 at 0.5000 0.5000 0.3417; neighbours 5 Dy at 2.74–2.81 Å
F ×2 at 0.5000 0.5000 0.0000; neighbours 2 Dy at 2.17 Å
Volume 109.0 Å³ per formula unit, formation energy -326 kcal/mol
Same arrangement of atoms: ZnCd2N2, Ca2PdN2, Y2S2F, Tb2S2F